Lowest-energy products of mixtures of solids, 0 K (calculated)

CsCl + Y: no products of lower energy found
HgCl2 + MnCl2: no products of lower energy found
AgF + SrF2: no products of lower energy found
PbF2 + TbF3: no products of lower energy found

* * *

3 MnI2 + 2 Pm = 3 Mn + 2 PmI3   -4.37 ± 0.2 eV
3 GeS2 + 4 Ac = 3 Ge + 2 Ac2S3   -20.90 ± 1.1 eV
ZrF4 + HoF3: no products of lower energy found
Tm2S3 + Rb = TmS + RbTmS2   -1.26 ± 0.2 eV
2 SrO + TcO2 = Sr2TcO4   -1.16 ± 0.12 eV
MgBr2 + Tc: no products of lower energy found

* * *

3 MnO + 3 PtO2 ⟶ Mn2O3 + MnPt3O6   -2.11 ± 0.2 eV
KF + 2 HoF3 ⟶ KHo2F7   -0.51 ± 0.07 eV
NiSe + PbSe: no products of lower energy found
BaF2 + FeF2 ⟶ BaFeF4   -0.03 ± 0.04 eV

* * *

YF3 + Pb: no products of lower energy found
3 Bi2Te3 + 3 U = 2 Bi + Bi4Te3 + 3 UTe2   −778 ± 70 kJ/mol
CaI2 + Pm: no products of lower energy found

* * *

Co2S3 + 3 Zn -> 2 Co + 3 ZnS
Formation energies (kcal/mol): Co2S3 -59.7; Zn 0.0; Co 0.0; ZnS -48.3.
ΔE = 2×(0.0) + 3×(-48.3) − 1×(-59.7) − 3×(0.0) ≈ -85 ± 6 kcal/mol

MoS2 + W: no products of lower energy found

TiCl4 + DyCl3: no products of lower energy found

* * *

2 InI3 + 2 Hg → Hg2I2 + 2 InI2   -0.10 ± 0.2 eV
PbI2 + GeI4: no products of lower energy found
2 Rb2O + Hf → 4 Rb + HfO2   -4.92 ± 0.14 eV
EuSe + OsSe2: no products of lower energy found
H2S + Ac2S3: no products of lower energy found
AgF + GeF4: no products of lower energy found